Solid-state reactions, energies at 0 K (computed, machine-learned potential)

3 Li2S + 2 YF3 -> 6 LiF + Y2S3   −85 ± 40 kJ/mol
Ga2O3 + Sc2Se3 -> Ga2Se3 + Sc2O3   −231 ± 30 kJ/mol
ScF3 + YBr3 -> ScBr3 + YF3   41 ± 6 kJ/mol
3 CaF2 + Al2S3 -> 3 CaS + 2 AlF3   −120 ± 30 kJ/mol
3 Rb2Te + 2 LuCl3 -> 6 RbCl + Lu2Te3   −452 ± 50 kJ/mol
Rb2S + MgSe -> Rb2Se + MgS   −54 ± 14 kJ/mol
3 CaO + 2 AlN -> Ca3N2 + Al2O3   443 ± 30 kJ/mol
Nd2Se3 + 2 LuI3 -> 2 NdI3 + Lu2Se3   −31 ± 40 kJ/mol

* * *

2 Rb2O + HfBr4 ⟶ 4 RbBr + HfO2
Formation energies (kJ/mol): Rb2O -324.0; HfBr4 -708.7; RbBr -388.6; HfO2 -1122.2.
ΔE = 4×(-388.6) + 1×(-1122.2) − 2×(-324.0) − 1×(-708.7) ≈ -1320 ± 18 kJ/mol

3 Ag2S + Ga2Se3 ⟶ 3 Ag2Se + Ga2S3
Formation energies (kJ/mol): Ag2S -29.8; Ga2Se3 -358.1; Ag2Se -41.4; Ga2S3 -418.4.
ΔE = 3×(-41.4) + 1×(-418.4) − 3×(-29.8) − 1×(-358.1) ≈ -95 ± 40 kJ/mol

Ga2O3 + Gd2Se3 ⟶ Ga2Se3 + Gd2O3
Formation energies (kJ/mol): Ga2O3 -1099; Gd2Se3 -1044; Ga2Se3 -358; Gd2O3 -1839.
ΔE = 1×(-358) + 1×(-1839) − 1×(-1099) − 1×(-1044) = -54 ± 30 kJ/mol

3 Ag2Te + 2 ScCl3 ⟶ 6 AgCl + Sc2Te3
Formation energies (kJ/mol): Ag2Te -32.95; ScCl3 -950.99; AgCl -127.46; Sc2Te3 -690.48.
ΔE = 6×(-127.46) + 1×(-690.48) − 3×(-32.95) − 2×(-950.99) ≈ 546 ± 50 kJ/mol

* * *

3 CdTe + 2 LaBr3 → 3 CdBr2 + La2Te3   280 ± 40 kJ/mol
Nd2Se3 + Gd2S3 → Nd2S3 + Gd2Se3   7 ± 30 kJ/mol
2 GaF3 + Lu2Se3 → Ga2Se3 + 2 LuF3   -432 ± 40 kJ/mol
3 AgBr + LaF3 → 3 AgF + LaBr3   509 ± 7 kJ/mol
3 ZnF2 + Ga2Te3 → 3 ZnTe + 2 GaF3   -107 ± 40 kJ/mol
2 RbCl + CaS → Rb2S + CaCl2   196 ± 13 kJ/mol
3 CdBr2 + Al2S3 → 3 CdS + 2 AlBr3   96 ± 30 kJ/mol
2 AlBr3 + Lu2Se3 → Al2Se3 + 2 LuBr3   -28 ± 40 kJ/mol